Crystal structures of HfCoSi (calculated, ±0.5 kcal/mol)

A) Pnma, 43.0 Å³ per formula unit, relative energy 0.0 kcal/mol; a = 6.357 Å, b = 3.810 Å, c = 7.103 Å
   Hf (0.511, 0.750, 0.191): 6 Si at 2.72–3.31 Å, 6 Co at 2.75–3.03 Å, 6 Hf at 3.29–3.81 Å
   Co (0.646, 0.750, 0.567): 4 Si at 2.33–2.45 Å, 6 Hf at 2.75–3.03 Å, 2 Co at 2.83 Å
   Si (0.780, 0.750, 0.891): 4 Co at 2.33–2.45 Å, 6 Hf at 2.72–3.31 Å

B) Amm2, 42.1 Å³ per formula unit, relative energy 19.2 kcal/mol; a = 7.881 Å, b = 5.026 Å, c = 8.493 Å
   Hf (0.317, 0.500, 0.168): 7 Co at 2.77–2.99 Å, 5 Si at 2.87–2.90 Å, 4 Hf at 2.88–3.03 Å
   Hf (0.203, 0.500, 0.837): 5 Co at 2.73–2.92 Å, 7 Si at 2.82–2.98 Å, 4 Hf at 2.95–3.19 Å
   Co (0.231, 0.500, 0.510): 4 Si at 2.32–2.44 Å, 2 Co at 2.62 Å, 6 Hf at 2.79–2.99 Å
   Co (0.500, 0.248, 0.905): 2 Si at 2.44–2.50 Å, 4 Co at 2.49–2.62 Å, 6 Hf at 2.73–2.94 Å
   Si (0.500, 0.500, 0.652): 6 Co at 2.44–2.50 Å, 6 Hf at 2.82–2.90 Å
   Si (0.000, 0.744, 0.087): 2 Co at 2.32 Å, 4 Si at 2.42–2.58 Å, 6 Hf at 2.87–2.95 Å
   Si (0.000, 0.500, 0.334): 2 Co at 2.35 Å, 4 Si at 2.42–2.51 Å, 6 Hf at 2.87–2.98 Å

Crystal structures of Mg6CoHfO8 (±2 kcal/mol)

A) P4/mmm, 158.6 Å³ per formula unit, relative energy 17.1 kcal/mol
   Hf: 6 O at 2.07–2.14 Å
   Mg: 6 O at 1.99–2.34 Å
   Co: 6 O at 2.14–2.27 Å
   O: 0 to 2 Hf at 2.07–2.14 Å, 4 to 6 Mg at 1.99–2.34 Å, 0 to 2 Co at 2.14–2.27 Å
B) P4/mmm, 155.3 Å³ per formula unit, relative energy 0.0 kcal/mol
   Hf: 6 O at 2.12–2.22 Å
   Mg: 6 O at 2.05–2.23 Å
   Co: 6 O at 2.12–2.28 Å
   O: 2 to 6 Mg at 2.05–2.23 Å, 0 to 2 Co at 2.12–2.28 Å, 0 to 2 Hf at 2.12–2.22 Å

Relaxed crystal structures (±0.05 eV/atom)

### HfMnCo2
Space group Fm-3m (No. 225), 16 atoms in the conventional cell
Cell: a = 6.051 Å
Hf ×4 at 0.0000 0.5000 0.0000
Mn ×4 at 0.0000 0.5000 0.5000
Co ×8 at 0.2500 0.2500 0.7500
Volume 55.4 Å³ per formula unit, formation energy -0.332 eV/atom
Same arrangement of atoms: LiThRh2, LuRh2Sn, LuCu2In, TaFe2Al

### NdRh4B4
Space group P4_2/nmc (No. 137), 18 atoms in the conventional cell, origin choice 2
Cell: a = 5.321 Å, c = 7.450 Å
Nd ×2 at 0.2500 0.7500 0.7500
B ×8 at 0.7500 0.5804 0.5987
Rh ×8 at 0.5012 0.2500 0.6067
Volume 105.5 Å³ per formula unit, formation energy -0.558 eV/atom
Same arrangement of atoms: DyRh4B4, LuRh4B4, TmIr4B4, ErIr4B4

### Ba2YBiO6
Space group Pn-3 (No. 201), 40 atoms in the conventional cell, origin choice 2
Cell: a = 8.541 Å
Ba ×2 at 0.2500 0.2500 0.2500
Ba ×6 at 0.7500 0.7500 0.2500
Y ×4 at 0.0000 0.0000 0.0000
Bi ×4 at 0.5000 0.5000 0.5000
O ×24 at 0.9865 0.0144 0.2578
Volume 155.8 Å³ per formula unit, formation energy -2.739 eV/atom
Same arrangement of atoms: Ba2SmWO6, Ba2TbBiO6, Ba2CeSnO6, Ba2NdNbO6

Relaxed crystal structure (±0.05 eV per atom)

HfCoSi
Space group Amm2 (No. 38), 24 atoms in the conventional cell
Cell: a = 7.881 Å, b = 5.026 Å, c = 8.493 Å
Hf ×4 at 0.3173 0.5000 0.1678; neighbours 7 Co at 2.77–2.99 Å, 5 Si at 2.87–2.90 Å, 4 Hf at 2.88–3.03 Å
Hf ×4 at 0.2025 0.5000 0.8370; neighbours 5 Co at 2.73–2.92 Å, 7 Si at 2.82–2.98 Å, 4 Hf at 2.95–3.19 Å
Co ×4 at 0.2306 0.5000 0.5099; neighbours 4 Si at 2.32–2.44 Å, 2 Co at 2.62 Å, 6 Hf at 2.79–2.99 Å
Co ×4 at 0.5000 0.2475 0.9052; neighbours 2 Si at 2.44–2.50 Å, 4 Co at 2.49–2.62 Å, 6 Hf at 2.73–2.94 Å
Si ×2 at 0.5000 0.5000 0.6518; neighbours 6 Co at 2.44–2.50 Å, 6 Hf at 2.82–2.90 Å
Si ×4 at 0.0000 0.7437 0.0873; neighbours 2 Co at 2.32 Å, 4 Si at 2.42–2.58 Å, 6 Hf at 2.87–2.95 Å
Si ×2 at 0.0000 0.5000 0.3337; neighbours 2 Co at 2.35 Å, 4 Si at 2.42–2.51 Å, 6 Hf at 2.87–2.98 Å
Volume 42.1 Å³ per formula unit, formation energy -1.84 eV per formula unit